# Crystal structure (calculated, machine-learned potential, ±0.04 eV per atom)

### ThMoO3
Space group Pm-3m (No. 221), 5 atoms in the conventional cell
Cell: a = 3.970 Å
Th ×1 at 0.0000 0.0000 0.0000; neighbours 12 O at 2.81 Å
Mo ×1 at 0.5000 0.5000 0.5000; neighbours 6 O at 1.98 Å
O ×3 at 0.5000 0.5000 0.0000; neighbours 2 Mo at 1.98 Å, 4 Th at 2.81 Å
Volume 62.6 Å³ per formula unit, formation energy −11.12 eV per formula unit
Same arrangement of atoms: RbHoO3, TlTcO3, LaPtO3, LiGdO3